Polymorphs of WO2F (calculated, ±3 kJ/mol)

1) P4/mmm, 57.2 Å³ per formula unit, energy above the lowest 40.8 kJ/mol
   W: 4 O at 1.89 Å, 2 F at 2.01 Å
   O: 2 W at 1.89 Å
   F: 2 W at 2.01 Å

2) Imma, 57.2 Å³ per formula unit, energy above the lowest 0.0 kJ/mol
   W: 4 O at 1.84–1.88 Å, 2 F at 2.07 Å
   O: 2 W at 1.84–1.88 Å
   F: 2 W at 2.07 Å

3) P-1, 57.2 Å³ per formula unit, energy above the lowest 24.8 kJ/mol
   W: 4 O at 1.80–1.94 Å, 2 F at 2.00–2.08 Å
   O: 2 W at 1.80–1.94 Å
   F: 2 W at 2.00–2.08 Å


Polymorphs of WO2F2 (±7 meV/atom)

a) Cmcm, 63.4 Å³ per formula unit, relative energy 0 meV/atom; a = 5.465 Å, b = 5.517 Å, c = 8.414 Å
   W (0.000, 0.325, 0.250): 4 O at 1.74–2.16 Å, 2 F at 1.85 Å
   O (0.247, 0.476, 0.750): 2 W at 1.74–2.16 Å
   F (0.000, 0.248, 0.036): 1 W at 1.85 Å
b) Pmc2_1, 97.0 Å³ per formula unit, relative energy 49 meV/atom; a = 6.459 Å, b = 3.891 Å, c = 7.719 Å
   W (0.500, 0.944, 0.010): 4 O at 1.74–2.17 Å, 2 F at 1.84 Å
   O (0.500, 0.498, 0.031): 2 W at 1.74–2.17 Å
   O (0.500, 0.006, 0.285): 2 W at 1.74–2.14 Å
   F (0.778, 0.022, 0.048): 1 W at 1.84 Å


Polymorphs of WO5 (±0.9 kcal/mol)

a) P2_1/c, 76.8 Å³ per formula unit, relative energy 54.0 kcal/mol
   W: 7 O at 1.69–2.19 Å
   O: 1 to 3 W at 1.69–2.19 Å, 0 to 2 O at 1.44–1.49 Å

b) P-1, 78.5 Å³ per formula unit, relative energy 53.1 kcal/mol
   W: 7 O at 1.69–2.15 Å
   O: 0 to 2 O at 1.44–1.49 Å, 1 to 3 W at 1.69–2.15 Å

c) Pc, 98.3 Å³ per formula unit, relative energy 131.6 kcal/mol
   W: 6 O at 1.77–2.12 Å
   O: 0 to 2 W at 1.77–2.12 Å

d) P1, 95.6 Å³ per formula unit, relative energy 0.0 kcal/mol
   W: 6 O at 1.69–2.36 Å
   O: 0 to 3 W at 1.69–2.36 Å, 0 to 1 O at 1.21 Å


Polymorphs of WOF3 (±7 meV/atom)

a) P4_2/mnm, 66.3 Å³ per formula unit, energy above the lowest 81 meV/atom; a = 8.405 Å, c = 3.755 Å
   W (0.858, 0.858, 0.000): 4 F at 1.83–2.07 Å, 2 O at 1.88 Å
   O (0.862, 0.862, 0.500): 2 W at 1.88 Å
   F (0.100, 0.900, 0.000): 2 W at 2.07 Å
   F (0.641, 0.883, 0.000): 1 W at 1.83 Å

b) P2_12_12_1, 62.0 Å³ per formula unit, energy above the lowest 0 meV/atom; a = 4.944 Å, b = 5.506 Å, c = 9.107 Å
   W (0.653, 0.887, 0.357): 2 O at 1.84–1.86 Å, 4 F at 1.85–2.07 Å
   O (0.012, 0.874, 0.747): 2 W at 1.84–1.86 Å
   F (0.337, 0.855, 0.501): 2 W at 2.05–2.07 Å
   F (0.714, 0.892, 0.995): 1 W at 1.87 Å
   F (0.519, 0.107, 0.758): 1 W at 1.85 Å


Polymorphs of WP2 (±0.5 kcal/mol)

A) Cmc2_1, 43.8 Å³ per formula unit, relative energy 0.0 kcal/mol; a = 3.164 Å, b = 11.130 Å, c = 4.974 Å
   P (0.500, 0.570, 0.617): 1 P at 2.15 Å, 4 W at 2.48 Å
   P (0.000, 0.798, 0.800): 1 P at 2.15 Å, 3 W at 2.49 Å
   W (0.500, 0.907, 0.500): 7 P at 2.48–2.49 Å, 4 W at 3.16–3.23 Å

B) C2/m, 43.6 Å³ per formula unit, relative energy 1.5 kcal/mol; a = 8.490 Å, b = 3.162 Å, c = 7.455 Å, β = 119.4 °
   P (0.137, 0.000, 0.524): 1 P at 2.17 Å, 3 W at 2.46 Å
   P (0.400, 0.000, 0.102): 5 W at 2.49–2.63 Å
   W (0.342, 0.500, 0.793): 8 P at 2.46–2.63 Å, 3 W at 2.93–3.16 Å


Polymorphs of WP2O7 (±7 meV/atom)

a) P2_1/c, 120.1 Å³ per formula unit, relative energy 104 meV/atom; a = 7.103 Å, b = 8.152 Å, c = 9.112 Å, β = 114.5 °
   P: 4 O at 1.45–1.60 Å
   W: 6 O at 1.94–2.15 Å
   O: 1 to 2 P at 1.45–1.60 Å, 0 to 2 W at 1.94–2.15 Å
b) P-1, 124.2 Å³ per formula unit, relative energy 31 meV/atom; a = 6.365 Å, b = 6.476 Å, c = 6.792 Å, α = 88.8 °, β = 62.6 °, γ = 89.5 °
   P: 4 O at 1.45–1.62 Å
   W: 6 O at 1.97–2.06 Å, 1 W at 2.48 Å
   O: 1 to 2 P at 1.45–1.62 Å, 0 to 2 W at 1.97–2.06 Å
c) Pbca, 140.7 Å³ per formula unit, relative energy 35 meV/atom; a = 8.192 Å, b = 8.330 Å, c = 8.250 Å
   P: 4 O at 1.49–1.57 Å
   W: 6 O at 1.98–2.03 Å
   O: 1 to 2 P at 1.49–1.57 Å, 0 to 1 W at 1.98–2.03 Å
d) P2_1, 135.9 Å³ per formula unit, relative energy 0 meV/atom; a = 4.902 Å, b = 8.296 Å, c = 6.986 Å, β = 106.9 °
   P: 4 O at 1.49–1.60 Å
   W: 6 O at 1.99–2.05 Å
   O: 1 to 2 P at 1.49–1.60 Å, 0 to 1 W at 1.99–2.05 Å